Crystal structure (computed, ±0.03 eV per atom)

### Na2MgCd2V2O8
Space group P1 (No. 1), 15 atoms in the conventional cell
Cell: a = 5.924 Å, b = 6.137 Å, c = 6.406 Å, α = 78.05 °, β = 89.76 °, γ = 65.47 °
Na ×1 at 0.2968 0.2326 0.9757
Na ×1 at 0.5244 0.9859 0.5065
Mg ×1 at 0.7532 0.7250 0.0305
V ×1 at 0.1890 0.7622 0.8053
V ×1 at 0.8582 0.2003 0.2004
Cd ×1 at 0.7563 0.3385 0.6574
Cd ×1 at 0.2811 0.6549 0.3301
O ×1 at 0.1664 0.0497 0.3115
O ×1 at 0.6921 0.0293 0.1731
O ×1 at 0.6985 0.4885 0.3119
O ×1 at 0.8567 0.3969 0.9427
O ×1 at 0.3374 0.5062 0.6674
O ×1 at 0.1320 0.6094 0.0617
O ×1 at 0.8729 0.9411 0.7033
O ×1 at 0.4064 0.8770 0.8503
Volume 206.4 Å³ per formula unit, formation energy -31.18 eV per formula unit

---

Crystal structures (±1.2 kcal/mol per atom)

### Mg6CdNbO8
Space group P4/mmm (No. 123), 16 atoms in the conventional cell
Cell: a = 4.350 Å, c = 8.774 Å
Mg ×1 at 0.0000 0.0000 0.0000; neighbours 6 O at 2.17 Å
Mg ×1 at 0.0000 0.0000 0.5000; neighbours 6 O at 2.17–2.20 Å
Mg ×4 at 0.5000 0.0000 0.2507; neighbours 6 O at 2.17–2.20 Å
Nb ×1 at 0.5000 0.5000 0.0000; neighbours 6 O at 2.17 Å
Cd ×1 at 0.5000 0.5000 0.5000; neighbours 6 O at 2.17–2.21 Å
O ×2 at 0.5000 0.5000 0.2481; neighbours 4 Mg at 2.18 Å, 1 Nb at 2.18 Å, 1 Cd at 2.21 Å
O ×2 at 0.0000 0.0000 0.2491; neighbours 6 Mg at 2.17–2.20 Å
O ×2 at 0.5000 0.0000 0.0000; neighbours 2 Nb at 2.17 Å, 4 Mg at 2.17–2.20 Å
O ×2 at 0.5000 0.0000 0.5000; neighbours 2 Cd at 2.17 Å, 4 Mg at 2.17 Å
Volume 166.0 Å³ per formula unit, formation energy -922 kcal/mol
Same arrangement of atoms: SrMg6ZnO8, LiMg6GaO8, Mg6CdNiO8, Mg6CdCuO8

### MgNdCd2
Space group Fm-3m (No. 225), 16 atoms in the conventional cell
Cell: a = 7.235 Å
Nd ×4 at 0.0000 0.0000 0.0000; neighbours 8 Cd at 3.13 Å, 6 Mg at 3.62 Å
Mg ×4 at 0.5000 0.0000 0.0000; neighbours 8 Cd at 3.13 Å, 6 Nd at 3.62 Å
Cd ×8 at 0.2500 0.2500 0.2500; neighbours 4 Mg at 3.13 Å, 4 Nd at 3.13 Å
Volume 94.7 Å³ per formula unit, formation energy -32 kcal/mol
Same arrangement of atoms: Li2CaSi, TmLuTl2, Be2MnRh, ErTmHg2

### MgNd2Cd
Space group Fm-3m (No. 225), 16 atoms in the conventional cell
Cell: a = 7.640 Å
Nd ×8 at 0.2500 0.7500 0.7500; neighbours 4 Mg at 3.31 Å, 4 Cd at 3.31 Å, 6 Nd at 3.82 Å
Mg ×4 at 0.0000 0.5000 0.0000; neighbours 8 Nd at 3.31 Å
Cd ×4 at 0.0000 0.0000 0.0000; neighbours 8 Nd at 3.31 Å
Volume 111.5 Å³ per formula unit, formation energy -21 kcal/mol
Same arrangement of atoms: Y2AgAu, Ac2PdGe, Pa2SbTe, Ca2HgBi

### MgCd2Ni4O8
Space group C2/m (No. 12), 30 atoms in the conventional cell
Cell: a = 10.247 Å, b = 6.084 Å, c = 6.069 Å, β = 122.98 °
Mg ×2 at 0.5000 0.5000 0.0000; neighbours 6 O at 2.12–2.18 Å
Cd ×4 at 0.7500 0.7500 0.5000; neighbours 6 O at 2.24–2.27 Å
Ni ×2 at 0.0000 0.5000 0.5000; neighbours 6 O at 2.15–2.19 Å
Ni ×4 at 0.7500 0.2500 0.0000; neighbours 6 O at 2.06 Å
Ni ×2 at 0.0000 0.5000 0.0000; neighbours 6 O at 1.88–1.90 Å
O ×4 at 0.2531 0.5000 0.7733; neighbours 3 Ni at 2.06–2.19 Å, 1 Mg at 2.12 Å, 2 Cd at 2.24 Å
O ×8 at 0.9899 0.2803 0.2131; neighbours 3 Ni at 1.90–2.15 Å, 1 Mg at 2.18 Å, 1 Cd at 2.26 Å
O ×4 at 0.2187 0.5000 0.1969; neighbours 3 Ni at 1.88–2.06 Å, 2 Cd at 2.27 Å
Volume 158.7 Å³ per formula unit, formation energy -485 kcal/mol